# Crystal structures (computed, ±3 kJ/mol per atom)

Cr2FeNO8
Space group P2_1 (No. 4), 48 atoms in the conventional cell
Cell: a = 5.396 Å, b = 14.972 Å, c = 8.181 Å, β = 90.04 °
Cr ×2 at 0.9995 0.3650 0.2787; neighbours 4 O at 1.58–1.72 Å
Cr ×2 at 0.5099 0.1338 0.2004; neighbours 4 O at 1.57–1.74 Å
Cr ×2 at 0.0223 0.1666 0.6164; neighbours 4 O at 1.58–1.75 Å
Cr ×2 at 0.4849 0.3307 0.8949; neighbours 4 O at 1.57–1.74 Å
Fe ×2 at 0.0022 0.1964 0.0060; neighbours 6 O at 1.80–1.93 Å
Fe ×2 at 0.5113 0.3079 0.4946; neighbours 6 O at 1.92–2.07 Å
N ×2 at 0.0033 0.9545 0.2430
N ×2 at 0.5135 0.0468 0.7410
O ×2 at 0.9888 0.0799 0.5088; neighbours 1 Cr at 1.58 Å
O ×2 at 0.5122 0.4118 0.0161; neighbours 1 Cr at 1.57 Å
O ×2 at 0.0300 0.4346 0.1355; neighbours 1 Cr at 1.58 Å
O ×2 at 0.4818 0.0602 0.3361; neighbours 1 Cr at 1.57 Å
O ×2 at 0.9978 0.2582 0.2025; neighbours 1 Cr at 1.72 Å, 1 Fe at 1.86 Å
O ×2 at 0.5120 0.2326 0.2827; neighbours 1 Cr at 1.62 Å, 1 Fe at 2.07 Å
O ×2 at 0.9914 0.1319 0.8194; neighbours 1 Cr at 1.75 Å, 1 Fe at 1.81 Å
O ×2 at 0.5069 0.3694 0.7062; neighbours 1 Cr at 1.65 Å, 1 Fe at 1.96 Å
O ×2 at 0.2571 0.1273 0.0686; neighbours 1 Cr at 1.74 Å, 1 Fe at 1.80 Å
O ×2 at 0.7824 0.1140 0.1005; neighbours 1 Cr at 1.71 Å, 1 Fe at 1.88 Å
O ×2 at 0.7351 0.3860 0.3757; neighbours 1 Cr at 1.66 Å, 1 Fe at 1.94 Å
O ×2 at 0.2342 0.3733 0.4099; neighbours 1 Cr at 1.66 Å, 1 Fe at 1.92 Å
O ×2 at 0.8047 0.2397 0.5725; neighbours 1 Cr at 1.65 Å, 1 Fe at 1.99 Å
O ×2 at 0.2976 0.2114 0.5823; neighbours 1 Cr at 1.65 Å, 1 Fe at 1.98 Å
O ×2 at 0.1935 0.2825 0.9164; neighbours 1 Cr at 1.74 Å, 1 Fe at 1.81 Å
O ×2 at 0.7070 0.2563 0.9315; neighbours 1 Cr at 1.66 Å, 1 Fe at 1.93 Å
Volume 165.2 Å³ per formula unit, formation energy -1016 kJ/mol

NaCr2FeO10
Space group P-1 (No. 2), 14 atoms in the conventional cell
Cell: a = 5.262 Å, b = 5.421 Å, c = 7.407 Å, α = 69.89 °, β = 70.80 °, γ = 68.09 °
Na ×1 at 0.0000 0.5000 0.5000; neighbours 6 O at 2.37–2.52 Å
Cr ×2 at 0.5843 0.0661 0.7206; neighbours 4 O at 1.60–1.73 Å
Fe ×1 at 0.0000 0.0000 0.0000; neighbours 6 O at 1.66–1.94 Å
O ×2 at 0.1096 0.7211 0.9172; neighbours 1 Fe at 1.66 Å
O ×2 at 0.2229 0.1813 0.7627; neighbours 1 Cr at 1.72 Å, 1 Fe at 1.94 Å, 1 Na at 2.41 Å
O ×2 at 0.3045 0.8480 0.1201; neighbours 1 Cr at 1.73 Å, 1 Fe at 1.87 Å
O ×2 at 0.2925 0.7768 0.4991; neighbours 1 Cr at 1.60 Å, 1 Na at 2.52 Å
O ×2 at 0.6979 0.7422 0.7405; neighbours 1 Cr at 1.60 Å, 1 Na at 2.37 Å
Volume 179.1 Å³ per formula unit, formation energy -1612 kJ/mol


# Crystal structures (±0.03 eV per atom)

### NaCr2FeO10
Space group C2/c (No. 15), 56 atoms in the conventional cell
Cell: a = 13.809 Å, b = 5.298 Å, c = 10.281 Å, β = 107.24 °
Na ×4; neighbours 8 O at 2.42–2.89 Å
Cr ×8; neighbours 4 O at 1.60–1.73 Å
Fe ×4; neighbours 6 O at 1.66–1.93 Å
O ×8; neighbours 1 Cr at 1.73 Å, 1 Fe at 1.87 Å, 1 Na at 2.89 Å
O ×8; neighbours 1 Cr at 1.72 Å, 1 Fe at 1.93 Å, 1 Na at 2.42 Å
O ×8; neighbours 1 Cr at 1.60 Å, 1 Na at 2.43 Å
O ×8; neighbours 1 Cr at 1.60 Å, 1 Na at 2.55 Å
O ×8; neighbours 1 Fe at 1.66 Å
Volume 179.6 Å³ per formula unit, formation energy -16.66 eV per formula unit

### NaCr2FeO8
Space group C2/m (No. 12), 24 atoms in the conventional cell
Cell: a = 8.500 Å, b = 5.509 Å, c = 6.743 Å, β = 90.80 °
Na ×2; neighbours 6 O at 2.38–2.43 Å
Cr ×4; neighbours 4 O at 1.60–1.69 Å
Fe ×2; neighbours 6 O at 1.99 Å
O ×4; neighbours 1 Cr at 1.60 Å, 1 Na at 2.43 Å
O ×8; neighbours 1 Cr at 1.69 Å, 1 Fe at 1.99 Å, 1 Na at 2.38 Å
O ×4; neighbours 1 Cr at 1.64 Å, 1 Fe at 1.99 Å
Volume 157.8 Å³ per formula unit, formation energy -21.01 eV per formula unit

### NiCr2Fe3P6O24
Space group R3 (No. 146), 108 atoms in the conventional cell
Cell: a = 8.477 Å, c = 19.821 Å
Cr ×3; neighbours 6 O at 2.02–2.03 Å
Cr ×3; neighbours 6 O at 2.01 Å
Fe ×3; neighbours 6 O at 1.89–2.07 Å
Fe ×3; neighbours 6 O at 1.89–2.08 Å
Fe ×3; neighbours 6 O at 1.88–2.08 Å
Ni ×3; neighbours 6 O at 1.89–2.02 Å
P ×9; neighbours 4 O at 1.50–1.56 Å
P ×9; neighbours 4 O at 1.50–1.56 Å
O ×9; neighbours 1 P at 1.51 Å, 1 Fe at 1.89 Å
O ×9; neighbours 1 P at 1.56 Å, 1 Cr at 2.03 Å, 1 Fe at 2.07 Å
O ×9; neighbours 1 P at 1.50 Å, 1 Ni at 1.89 Å
O ×9; neighbours 1 P at 1.56 Å, 1 Cr at 2.01 Å, 1 Fe at 2.08 Å
O ×9; neighbours 1 P at 1.50 Å, 1 Fe at 1.89 Å
O ×9; neighbours 1 P at 1.56 Å, 1 Cr at 2.02 Å, 1 Ni at 2.02 Å
O ×9; neighbours 1 P at 1.55 Å, 1 Cr at 2.02 Å, 1 Fe at 2.08 Å
O ×9; neighbours 1 P at 1.50 Å, 1 Fe at 1.88 Å
Volume 411.1 Å³ per formula unit, formation energy -78.46 eV per formula unit
Same arrangement of atoms: CoMn2V3P6O24, Co2Fe3WP6O24, NiMn2Ti3P6O24, Cr2Fe3VP6O24